# Crystal structures (calculated, ±5 kJ/mol per atom)

### LuCuSn
Space group P-3m1 (No. 164), 6 atoms in the conventional cell
Cell: a = 4.308 Å, c = 8.316 Å
Lu ×2 at 0.0000 0.0000 0.6893; neighbours 6 Cu at 2.92–2.97 Å, 3 Sn at 3.12 Å, 7 Lu at 3.15–4.31 Å
Cu ×2 at 0.3333 0.6667 0.5049; neighbours 3 Cu at 2.49 Å, 6 Lu at 2.92–2.97 Å
Sn ×2 at 0.6667 0.3333 0.0840; neighbours 3 Sn at 2.85 Å, 3 Lu at 3.12 Å
Volume 66.8 Å³ per formula unit, formation energy -64 kJ/mol

---

### Lu2CuZn
Space group Fm-3m (No. 225), 16 atoms in the conventional cell
Cell: a = 6.858 Å
Lu ×8 at 0.7500 0.7500 0.2500; neighbours 4 Cu at 2.97 Å, 4 Zn at 2.97 Å, 6 Lu at 3.43 Å
Zn ×4 at 0.5000 0.5000 0.0000; neighbours 8 Lu at 2.97 Å
Cu ×4 at 0.5000 0.5000 0.5000; neighbours 8 Lu at 2.97 Å
Volume 80.6 Å³ per formula unit, formation energy -111 kJ/mol